# Mixtures of solids and their lowest-energy products at 0 K (calculated, machine-learned potential)

Tb2Se3 + 2 La ⟶ Tb + 2 LaSe + TbSe
Formation energies (kcal/mol): Tb2Se3 -250; La 0; Tb 0; LaSe -102; TbSe -95.
ΔE = 1×(0) + 2×(-102) + 1×(-95) − 1×(-250) − 2×(0) = -49 ± 6 kcal/mol

TlCl3 + Er ⟶ Tl + ErCl3
Formation energies (kcal/mol): TlCl3 -75; Er 0; Tl 0; ErCl3 -232.
ΔE = 1×(0) + 1×(-232) − 1×(-75) − 1×(0) = -157 ± 2 kcal/mol

ErI3 + BeI2: no products of lower energy found


TmI3 + AsI3: no products of lower energy found
Hg2I2 + 2 Li = 2 Hg + 2 LiI   -429 ± 11 kJ/mol


RuBr3 + RhBr3: no products of lower energy found
2 CCl3 + 3 Co ⟶ 2 C + 3 CoCl2   -721 ± 20 kJ/mol
DyBr3 + PdBr2: no products of lower energy found
InI3 + AcI3: no products of lower energy found
SiO2 + Tc: no products of lower energy found
CrF3 + Tb ⟶ Cr + TbF3   -550 ± 10 kJ/mol


FeS + EuS: no products of lower energy found
CdS + NiS: no products of lower energy found
2 IrBr3 + 3 Hg -> 2 Ir + 3 HgBr2   -48 ± 5 kcal/mol
2 TaF5 + 5 Ca -> 2 Ta + 5 CaF2   -554 ± 8 kcal/mol
PuO2 + SrO: no products of lower energy found
UTe3 + La2Te3 -> 2 LaTe2 + UTe2   -7 ± 6 kcal/mol
PaCl5 + SbCl3: no products of lower energy found
H2O + 2 Rb -> RbH + RbHO   -36 ± 6 kcal/mol
UTe3 + 6 Rb -> U + 3 Rb2Te   -165 ± 9 kcal/mol
MnO + Y2O3: no products of lower energy found


3 TcI4 + 4 Pr -> 3 Tc + 4 PrI3   -22.86 ± 0.4 eV
PbSe + Ru: no products of lower energy found


3 Sm2S3 + Cd = CdS + 2 Sm3S4
Formation energies (kJ/mol): Sm2S3 -1152; Cd 0; CdS -155; Sm3S4 -1657.
ΔE = 1×(-155) + 2×(-1657) − 3×(-1152) − 1×(0) = -13 ± 50 kJ/mol

7 Sm2Te3 + 3 Cs2Te = 2 Cs3Sm7Te12
Formation energies (kJ/mol): Sm2Te3 -811.4; Cs2Te -354.6; Cs3Sm7Te12 -3497.8.
ΔE = 2×(-3497.8) − 7×(-811.4) − 3×(-354.6) ≈ -252 ± 120 kJ/mol

HoCl3 + TiCl4: no products of lower energy found

TmCl3 + SbCl3: no products of lower energy found

ScN + Mg: no products of lower energy found

PdSe + CaSe: no products of lower energy found

NiSe + Eu = Ni + EuSe
Formation energies (kJ/mol): NiSe -78.4; Eu 0.0; Ni 0.0; EuSe -456.5.
ΔE = 1×(0.0) + 1×(-456.5) − 1×(-78.4) − 1×(0.0) ≈ -378 ± 11 kJ/mol

PrF3 + LuF3: no products of lower energy found